## Relaxed crystal structures (calculated, from a machine-learned potential, ±0.03 eV per atom)

Li3Sn2P3O12
Space group P1 (No. 1), 40 atoms in the conventional cell
Cell: a = 4.875 Å, b = 4.912 Å, c = 22.301 Å, α = 91.03 °, β = 90.54 °, γ = 113.84 °
Li ×1 at 0.9918 0.9846 0.3501; neighbours 4 O at 1.83–2.19 Å
Li ×1 at 0.2589 0.6576 0.6161; neighbours 4 O at 1.85–2.17 Å
Li ×1 at 0.2285 0.4727 0.2928; neighbours 4 O at 1.91–2.15 Å
Li ×1 at 0.7593 0.5423 0.7042; neighbours 4 O at 1.92–2.14 Å
Li ×1 at 0.1418 0.1594 0.6825; neighbours 4 O at 1.79–2.09 Å
Li ×1 at 0.5893 0.1760 0.3632; neighbours 4 O at 1.82–2.03 Å
Sn ×1 at 0.9997 0.1751 0.9978; neighbours 5 O at 2.15–2.93 Å
Sn ×1 at 0.0360 0.9385 0.1673; neighbours 6 O at 2.00–2.07 Å
Sn ×1 at 0.9572 0.0754 0.8305; neighbours 6 O at 2.00–2.08 Å
Sn ×1 at 0.0282 0.9039 0.5066; neighbours 4 O at 2.10–2.72 Å
P ×1 at 0.3066 0.7177 0.7626; neighbours 4 O at 1.51–1.56 Å
P ×1 at 0.3926 0.5724 0.0978; neighbours 4 O at 1.52–1.55 Å
P ×1 at 0.3584 0.6590 0.3984; neighbours 4 O at 1.53 Å
P ×1 at 0.6125 0.4453 0.9003; neighbours 4 O at 1.51–1.57 Å
P ×1 at 0.6492 0.2902 0.6050; neighbours 4 O at 1.52–1.55 Å
P ×1 at 0.6899 0.3008 0.2340; neighbours 4 O at 1.51–1.56 Å
O ×1 at 0.7361 0.7197 0.0997; neighbours 1 P at 1.53 Å, 1 Sn at 2.05 Å
O ×1 at 0.6527 0.8258 0.7650; neighbours 1 P at 1.55 Å, 1 Sn at 2.07 Å, 1 Li at 2.14 Å
O ×1 at 0.6869 0.8754 0.4076; neighbours 1 P at 1.53 Å, 2 Li at 1.89–2.00 Å, 1 Sn at 2.72 Å
O ×1 at 0.7237 0.7849 0.8937; neighbours 1 P at 1.54 Å, 2 Sn at 2.03–2.93 Å
O ×1 at 0.8786 0.5208 0.5647; neighbours 1 P at 1.54 Å, 1 Li at 2.03 Å, 1 Sn at 2.18 Å
O ×1 at 0.8119 0.6440 0.2304; neighbours 1 P at 1.55 Å, 1 Sn at 2.02 Å
O ×1 at 0.7104 0.3739 0.9601; neighbours 1 P at 1.51 Å, 1 Sn at 2.18 Å
O ×1 at 0.8220 0.2109 0.6538; neighbours 1 P at 1.52 Å, 2 Li at 1.79–2.09 Å
O ×1 at 0.8043 0.2212 0.2912; neighbours 1 P at 1.51 Å, 3 Li at 1.89–2.19 Å
O ×1 at 0.2709 0.6960 0.1493; neighbours 1 P at 1.52 Å, 1 Sn at 2.00 Å
O ×1 at 0.2750 0.6074 0.0356; neighbours 1 P at 1.54 Å, 1 Sn at 2.15 Å
O ×1 at 0.2052 0.8399 0.8175; neighbours 1 P at 1.53 Å, 1 Sn at 2.00 Å
O ×1 at 0.7909 0.1776 0.1792; neighbours 1 P at 1.53 Å, 1 Sn at 2.00 Å
O ×1 at 0.7202 0.3198 0.8464; neighbours 1 P at 1.53 Å, 1 Sn at 2.00 Å
O ×1 at 0.1909 0.7972 0.7056; neighbours 1 P at 1.51 Å, 3 Li at 1.96–2.17 Å
O ×1 at 0.4373 0.0130 0.5698; neighbours 1 P at 1.53 Å, 1 Li at 1.93 Å, 1 Sn at 2.30 Å
O ×1 at 0.1834 0.6304 0.4565; neighbours 1 P at 1.54 Å, 1 Sn at 2.10 Å
O ×1 at 0.2339 0.7817 0.3469; neighbours 1 P at 1.54 Å, 3 Li at 1.83–2.03 Å
O ×1 at 0.2608 0.3105 0.8981; neighbours 1 P at 1.57 Å, 2 Sn at 2.08–2.54 Å
O ×1 at 0.3424 0.1878 0.2330; neighbours 1 P at 1.56 Å, 1 Sn at 2.07 Å, 1 Li at 2.15 Å
O ×1 at 0.4695 0.4372 0.6397; neighbours 1 P at 1.55 Å, 3 Li at 1.85–1.92 Å
O ×1 at 0.2826 0.2312 0.1050; neighbours 1 P at 1.55 Å, 2 Sn at 2.04–2.70 Å
O ×1 at 0.3285 0.3519 0.3757; neighbours 1 P at 1.53 Å, 3 Li at 1.82–2.06 Å
O ×1 at 0.1819 0.3713 0.7663; neighbours 1 P at 1.56 Å, 1 Sn at 2.05 Å, 1 Li at 2.09 Å
Volume 244.2 Å³ per formula unit, formation energy −47.62 eV per formula unit

Li2SnP6O18
Space group P1 (No. 1), 27 atoms in the conventional cell
Cell: a = 7.128 Å, b = 7.428 Å, c = 7.446 Å, α = 89.04 °, β = 74.07 °, γ = 67.53 °
Li ×1 at 0.4883 0.5986 0.4664; neighbours 5 O at 1.91–2.45 Å
Li ×1 at 0.3069 0.7775 0.1963; neighbours 4 O at 1.82–2.33 Å
Sn ×1 at 0.7945 0.1735 0.8520; neighbours 6 O at 2.01–2.03 Å
P ×1 at 0.0538 0.7109 0.7432; neighbours 4 O at 1.46–1.60 Å
P ×1 at 0.6634 0.6498 0.8331; neighbours 4 O at 1.46–1.60 Å
P ×1 at 0.7527 0.8950 0.5453; neighbours 4 O at 1.45–1.62 Å
P ×1 at 0.1969 0.0858 0.4457; neighbours 4 O at 1.46–1.61 Å
P ×1 at 0.9635 0.3048 0.2011; neighbours 4 O at 1.46–1.61 Å
P ×1 at 0.3553 0.3390 0.2080; neighbours 4 O at 1.47–1.59 Å
O ×1 at 0.9724 0.8938 0.8776; neighbours 1 P at 1.52 Å, 1 Sn at 2.02 Å
O ×1 at 0.5125 0.7881 0.9936; neighbours 1 P at 1.46 Å, 1 Li at 1.82 Å
O ×1 at 0.9050 0.5967 0.8257; neighbours 2 P at 1.59 Å
O ×1 at 0.2779 0.5836 0.6973; neighbours 1 P at 1.46 Å, 1 Li at 1.98 Å
O ×1 at 0.6644 0.0772 0.6839; neighbours 1 P at 1.53 Å, 1 Sn at 2.03 Å
O ×1 at 0.9904 0.7775 0.5557; neighbours 2 P at 1.60 Å
O ×1 at 0.6480 0.4548 0.8121; neighbours 1 P at 1.51 Å, 1 Sn at 2.01 Å
O ×1 at 0.0375 0.1739 0.6315; neighbours 1 P at 1.49 Å, 1 Sn at 2.03 Å
O ×1 at 0.6463 0.7470 0.6421; neighbours 2 P at 1.60–1.62 Å, 1 Li at 2.45 Å
O ×1 at 0.7484 0.9165 0.3531; neighbours 1 P at 1.45 Å
O ×1 at 0.3106 0.2332 0.3922; neighbours 2 P at 1.58 Å
O ×1 at 0.3695 0.5222 0.2589; neighbours 1 P at 1.47 Å, 2 Li at 1.86–2.13 Å
O ×1 at 0.0808 0.1052 0.2853; neighbours 2 P at 1.61 Å, 1 Li at 2.33 Å
O ×1 at 0.3416 0.8796 0.4235; neighbours 1 P at 1.46 Å, 2 Li at 1.98–2.01 Å
O ×1 at 0.7801 0.4399 0.3447; neighbours 1 P at 1.46 Å, 1 Li at 1.91 Å
O ×1 at 0.1506 0.3826 0.1402; neighbours 2 P at 1.59 Å
O ×1 at 0.5423 0.1912 0.0650; neighbours 1 P at 1.50 Å, 1 Sn at 2.01 Å
O ×1 at 0.9394 0.2431 0.0218; neighbours 1 P at 1.49 Å, 1 Sn at 2.02 Å
Volume 348.5 Å³ per formula unit, formation energy −64.32 eV per formula unit

Li3SnP2O8
Space group P3 (No. 143), 42 atoms in the conventional cell
Cell: a = 8.301 Å, c = 7.632 Å
Li ×3 at 0.6786 0.6780 0.6313; neighbours 4 O at 1.87–2.20 Å
Li ×1 at 0.3333 0.6667 0.6341; neighbours 3 O at 1.81 Å
Li ×1 at 0.6667 0.3333 0.4933; neighbours 3 O at 1.93 Å
Li ×3 at 0.6410 0.9946 0.3622; neighbours 4 O at 1.94–2.15 Å
Li ×1 at 0.0000 0.0000 0.5021; neighbours 3 O at 1.89 Å
Sn ×1 at 0.3333 0.6667 0.0481; neighbours 3 O at 2.22 Å
Sn ×1 at 0.6667 0.3333 0.0414; neighbours 6 O at 2.21–2.28 Å
Sn ×1 at 0.0000 0.0000 0.9388; neighbours 6 O at 2.03–2.07 Å
P ×3 at 0.3584 0.3472 0.7480; neighbours 4 O at 1.51–1.58 Å
P ×3 at 0.7015 0.7087 0.2442; neighbours 4 O at 1.52–1.55 Å
O ×3 at 0.4881 0.5990 0.2438; neighbours 1 P at 1.53 Å, 1 Li at 1.95 Å, 1 Sn at 2.22 Å
O ×3 at 0.4784 0.3820 0.5840; neighbours 1 P at 1.53 Å, 3 Li at 1.93–2.20 Å
O ×3 at 0.4850 0.4203 0.9088; neighbours 1 P at 1.53 Å, 1 Sn at 2.21 Å
O ×3 at 0.7734 0.5700 0.2391; neighbours 1 P at 1.54 Å, 1 Li at 1.94 Å, 1 Sn at 2.28 Å
O ×3 at 0.5645 0.8033 0.7258; neighbours 1 P at 1.51 Å, 2 Li at 1.81–1.87 Å
O ×3 at 0.8688 0.0911 0.7668; neighbours 1 P at 1.58 Å, 1 Li at 1.96 Å, 1 Sn at 2.07 Å
O ×3 at 0.7647 0.8255 0.4106; neighbours 1 P at 1.52 Å, 3 Li at 1.89–2.15 Å
O ×3 at 0.0721 0.2323 0.0827; neighbours 1 P at 1.55 Å, 1 Sn at 2.03 Å
Volume 151.8 Å³ per formula unit, formation energy −34.30 eV per formula unit